# Relaxed crystal structure (calculated, machine-learned potential, ±0.7 kcal/mol per atom)

### V3N2O8
Space group P1 (No. 1), 26 atoms in the conventional cell
Cell: a = 5.019 Å, b = 8.794 Å, c = 8.813 Å, α = 90.05 °, β = 90.15 °, γ = 91.35 °
V ×1 at 0.1207 0.5073 0.4903; neighbours 5 O at 1.58–1.99 Å
V ×1 at 0.9197 0.0098 0.0089; neighbours 5 O at 1.58–1.98 Å
V ×1 at 0.9022 0.3666 0.8570; neighbours 4 O at 1.66–1.87 Å
V ×1 at 0.0900 0.6389 0.1249; neighbours 4 O at 1.59–1.83 Å
V ×1 at 0.9108 0.8610 0.6481; neighbours 4 O at 1.67–1.86 Å
V ×1 at 0.0772 0.1349 0.3782; neighbours 4 O at 1.59–1.82 Å
N ×1 at 0.4943 0.2147 0.7093; neighbours 1 O at 1.24 Å
N ×1 at 0.5457 0.8095 0.3486
N ×1 at 0.5113 0.6933 0.7810; neighbours 1 O at 1.25 Å
N ×1 at 0.4969 0.3118 0.1447
O ×1 at 0.4347 0.5036 0.4867; neighbours 1 V at 1.58 Å
O ×1 at 0.6071 0.0063 0.9875; neighbours 1 V at 1.58 Å
O ×1 at 0.5502 0.3139 0.8052; neighbours 1 N at 1.24 Å, 1 V at 1.87 Å
O ×1 at 0.4013 0.6271 0.0988; neighbours 1 V at 1.59 Å
O ×1 at 0.5611 0.8038 0.6963; neighbours 1 N at 1.25 Å, 1 V at 1.86 Å
O ×1 at 0.3900 0.1158 0.3895; neighbours 1 V at 1.59 Å
O ×1 at 0.0405 0.4279 0.6964; neighbours 2 V at 1.66–1.99 Å
O ×1 at 0.0205 0.5951 0.3165; neighbours 2 V at 1.77–1.79 Å
O ×1 at 0.0371 0.9204 0.8142; neighbours 2 V at 1.67–1.98 Å
O ×1 at 0.9732 0.0986 0.1905; neighbours 2 V at 1.76–1.80 Å
O ×1 at 0.0472 0.6979 0.5930; neighbours 2 V at 1.68–1.95 Å
O ×1 at 0.0017 0.3205 0.4281; neighbours 2 V at 1.74–1.82 Å
O ×1 at 0.9927 0.8216 0.0853; neighbours 2 V at 1.73–1.83 Å
O ×1 at 0.0245 0.1964 0.9090; neighbours 2 V at 1.69–1.93 Å
O ×1 at 0.9247 0.0024 0.5121; neighbours 2 V at 1.73–1.82 Å
O ×1 at 0.9246 0.5006 0.9997; neighbours 2 V at 1.72–1.83 Å
Volume 194.4 Å³ per formula unit, formation energy -359 kcal/mol

* * *

# Relaxed crystal structures (±0.03 eV/atom)

### V3N2O8
Space group P1 (No. 1), 26 atoms in the conventional cell
Cell: a = 4.374 Å, b = 8.685 Å, c = 10.415 Å, α = 88.82 °, β = 81.51 °, γ = 89.90 °
V ×1 at 0.9658 0.5150 0.4083
V ×1 at 0.0778 0.0195 0.0933
V ×1 at 0.0795 0.6384 0.0900
V ×1 at 0.1405 0.3331 0.8939
V ×1 at 0.9604 0.1296 0.4115
V ×1 at 0.8828 0.8154 0.6166
N ×1 at 0.5477 0.8248 0.3307
N ×1 at 0.5578 0.3233 0.6575
N ×1 at 0.5984 0.3267 0.1754
N ×1 at 0.9428 0.7693 0.7997
O ×1 at 0.6031 0.5124 0.4084
O ×1 at 0.7162 0.0156 0.0893
O ×1 at 0.7171 0.6417 0.0886
O ×1 at 0.7800 0.3348 0.8862
O ×1 at 0.5979 0.1350 0.4104
O ×1 at 0.5142 0.8126 0.6394
O ×1 at 0.1294 0.5778 0.2490
O ×1 at 0.2908 0.3321 0.7143
O ×1 at 0.1248 0.0692 0.2522
O ×1 at 0.9594 0.9064 0.7887
O ×1 at 0.0735 0.3241 0.4384
O ×1 at 0.0323 0.6532 0.5273
O ×1 at 0.2320 0.1611 0.9747
O ×1 at 0.2111 0.8301 0.0543
O ×1 at 0.0239 0.9950 0.5309
O ×1 at 0.2347 0.5040 0.9711
Volume 195.6 Å³ per formula unit, formation energy -1.247 eV/atom

### VN3O10
Space group P2_1/c (No. 14), 56 atoms in the conventional cell
Cell: a = 9.713 Å, b = 13.122 Å, c = 5.572 Å, β = 101.74 °
V ×4 at 0.2551 0.5163 0.4209
N ×4 at 0.0610 0.6200 0.1855
N ×4 at 0.2793 0.3550 0.6559
N ×4 at 0.3410 0.6329 0.7755
O ×4 at 0.1844 0.6548 0.2694
O ×4 at 0.0519 0.5261 0.2536
O ×4 at 0.9676 0.6658 0.0630
O ×4 at 0.3760 0.4227 0.6759
O ×4 at 0.1670 0.3860 0.5055
O ×4 at 0.2897 0.2757 0.7578
O ×4 at 0.2201 0.5934 0.7554
O ×4 at 0.4017 0.6087 0.5923
O ×4 at 0.3988 0.6856 0.9384
O ×4 at 0.3253 0.4825 0.2037
Volume 173.8 Å³ per formula unit, formation energy -0.697 eV/atom

### W3NO9
Space group P6_3cm (No. 185), 26 atoms in the conventional cell
Cell: a = 7.373 Å, c = 7.646 Å
W ×6 at 0.0000 0.5332 0.2331
N ×2 at 0.0000 0.0000 0.9993
O ×12 at 0.4239 0.2072 0.2569
O ×6 at 0.0000 0.5037 0.0032
Volume 180.0 Å³ per formula unit, formation energy -1.652 eV/atom

### Yb2WN2O3
Space group C2 (No. 5), 16 atoms in the conventional cell
Cell: a = 9.931 Å, b = 3.128 Å, c = 6.669 Å, β = 116.36 °
Yb ×4 at 0.1716 0.8917 0.6805
W ×2 at 0.0000 0.0066 0.0000
N ×4 at 0.1126 0.3849 0.9306
O ×2 at 0.0000 0.3943 0.5000
O ×4 at 0.1627 0.8977 0.3048
Volume 92.8 Å³ per formula unit, formation energy -2.230 eV/atom

### Y2N6O25
Space group C222_1 (No. 20), 132 atoms in the conventional cell
Cell: a = 8.192 Å, b = 11.073 Å, c = 19.488 Å
Y ×4 at 0.0000 0.6310 0.2500
Y ×4 at 0.9035 0.0000 0.5000
N ×4 at 0.0000 0.6213 0.7500
N ×4 at 0.0000 0.8872 0.2500
N ×8 at 0.3842 0.0941 0.1139
N ×8 at 0.0035 0.7760 0.9486
O ×8 at 0.6317 0.9401 0.2523
O ×4 at 0.0000 0.2695 0.2500
O ×8 at 0.9727 0.8239 0.1960
O ×4 at 0.0000 0.9953 0.2500
O ×8 at 0.2859 0.1279 0.1589
O ×8 at 0.0319 0.5829 0.1299
O ×8 at 0.3396 0.0702 0.0545
O ×8 at 0.9679 0.8769 0.9199
O ×8 at 0.0783 0.7859 0.0062
O ×8 at 0.9694 0.6803 0.9236
O ×8 at 0.7555 0.2015 0.1905
O ×4 at 0.2878 0.0000 0.5000
O ×8 at 0.8391 0.9150 0.3829
O ×8 at 0.7956 0.9317 0.0386
Volume 442.0 Å³ per formula unit, formation energy -0.409 eV/atom

### YN3O14
Space group P-1 (No. 2), 36 atoms in the conventional cell
Cell: a = 8.130 Å, b = 8.361 Å, c = 8.874 Å, α = 100.26 °, β = 111.16 °, γ = 113.07 °
Y ×2 at 0.2677 0.3154 0.2552
N ×2 at 0.0511 0.1196 0.8945
N ×2 at 0.6301 0.6312 0.3137
N ×2 at 0.0340 0.4673 0.2970
O ×2 at 0.0598 0.2712 0.9517
O ×2 at 0.1807 0.0872 0.9958
O ×2 at 0.9176 0.9991 0.7490
O ×2 at 0.4943 0.5090 0.1661
O ×2 at 0.6027 0.5845 0.4401
O ×2 at 0.7694 0.7759 0.3422
O ×2 at 0.9772 0.2936 0.2620
O ×2 at 0.2051 0.5653 0.3033
O ×2 at 0.9361 0.5344 0.3241
O ×2 at 0.4765 0.1585 0.3566
O ×2 at 0.7178 0.0950 0.4127
O ×2 at 0.3368 0.7699 0.0873
O ×2 at 0.4466 0.8122 0.0220
O ×2 at 0.3626 0.8192 0.6548
Volume 240.1 Å³ per formula unit, formation energy -0.634 eV/atom